Polymorphs of Nb4Fe3Si5 (computed, ±8 kJ/mol)

a) Pmn2_1, 161.6 Å³ per formula unit, energy above the lowest 0.0 kJ/mol
   Nb: 6 to 8 Si at 2.56–3.19 Å, 4 to 6 Fe at 2.62–3.31 Å, 4 to 6 Nb at 2.87–3.51 Å
   Fe: 3 to 6 Si at 2.24–2.47 Å, 0 to 2 Fe at 2.44–2.47 Å, 5 to 7 Nb at 2.62–3.31 Å
   Si: 1 to 4 Fe at 2.24–2.47 Å, 0 to 4 Si at 2.28–2.63 Å, 4 to 7 Nb at 2.56–3.19 Å

b) Amm2, 158.2 Å³ per formula unit, energy above the lowest 43.6 kJ/mol
   Nb: 7 to 8 Si at 2.76–2.83 Å, 4 to 5 Fe at 2.79–2.90 Å, 4 Nb at 2.77–3.01 Å
   Fe: 4 to 5 Si at 2.34–2.48 Å, 1 to 2 Fe at 2.43 Å, 6 Nb at 2.79–2.90 Å
   Si: 2 to 4 Fe at 2.34–2.48 Å, 2 to 4 Si at 2.41–2.48 Å, 6 Nb at 2.76–2.83 Å